# Relaxed crystal structures (calculated, ±0.03 eV/atom)

CoSm2O3
Space group P1 (No. 1), 30 atoms in the conventional cell
Cell: a = 6.678 Å, b = 6.782 Å, c = 11.278 Å, α = 86.66 °, β = 86.71 °, γ = 63.66 °
Sm ×1 at 0.5603 0.8359 0.3317
Sm ×1 at 0.0122 0.3143 0.4035
Sm ×1 at 0.4166 0.4074 0.2016
Sm ×1 at 0.8721 0.4855 0.0926
Sm ×1 at 0.9707 0.9397 0.0603
Sm ×1 at 0.2062 0.5840 0.8484
Sm ×1 at 0.6149 0.7632 0.8144
Sm ×1 at 0.9376 0.8258 0.5864
Sm ×1 at 0.4745 0.3485 0.5674
Sm ×1 at 0.9919 0.2125 0.7558
Co ×1 at 0.4514 0.9358 0.0290
Co ×1 at 0.6328 0.1794 0.8997
Co ×1 at 0.3943 0.8670 0.5810
Co ×1 at 0.1127 0.7890 0.3384
Co ×1 at 0.1960 0.0007 0.2067
O ×1 at 0.9275 0.4748 0.8869
O ×1 at 0.8887 0.9140 0.8024
O ×1 at 0.5785 0.4251 0.7729
O ×1 at 0.9028 0.6863 0.4168
O ×1 at 0.4039 0.2195 0.3994
O ×1 at 0.6948 0.4747 0.2876
O ×1 at 0.6774 0.2901 0.0483
O ×1 at 0.1493 0.2857 0.2112
O ×1 at 0.1646 0.5763 0.0459
O ×1 at 0.2624 0.9191 0.9092
O ×1 at 0.1256 0.4686 0.6646
O ×1 at 0.5492 0.9897 0.6452
O ×1 at 0.2945 0.7235 0.4890
O ×1 at 0.8628 0.1937 0.5656
O ×1 at 0.6782 0.8621 0.1381
Volume 91.3 Å³ per formula unit, formation energy -2.636 eV/atom

CoSmO3
Space group Pnma (No. 62), 20 atoms in the conventional cell
Cell: a = 5.376 Å, b = 7.444 Å, c = 5.235 Å
Sm ×4 at 0.5566 0.7500 0.5122
Co ×4 at 0.0000 0.5000 0.5000
O ×4 at 0.9821 0.7500 0.4154
O ×8 at 0.7956 0.5437 0.7983
Volume 52.4 Å³ per formula unit, formation energy -2.575 eV/atom

Co2Sm2O5
Space group Ima2 (No. 46), 36 atoms in the conventional cell
Cell: a = 15.029 Å, b = 5.668 Å, c = 5.374 Å
Sm ×8 at 0.8899 0.0227 0.5104
Co ×4 at 0.5000 0.5000 0.4934
Co ×4 at 0.7500 0.9425 0.0378
O ×8 at 0.5223 0.7580 0.2505
O ×8 at 0.8583 0.0953 0.9359
O ×4 at 0.7500 0.8909 0.4110
Volume 114.4 Å³ per formula unit, formation energy -2.549 eV/atom

SrCoSmO4
Space group I4mm (No. 107), 14 atoms in the conventional cell
Cell: a = 3.737 Å, c = 12.020 Å
Sr ×2 at 0.0000 0.0000 0.3579
Sm ×2 at 0.5000 0.5000 0.1375
Co ×2 at 0.5000 0.5000 0.4949
O ×2 at 0.0000 0.0000 0.1588
O ×2 at 0.5000 0.5000 0.3297
O ×4 at 0.5000 0.0000 0.0106
Volume 83.9 Å³ per formula unit, formation energy -2.736 eV/atom

SrCoSmO4
Space group Cmcm (No. 63), 28 atoms in the conventional cell
Cell: a = 5.279 Å, b = 11.998 Å, c = 5.304 Å
Sr ×4 at 0.5000 0.6046 0.7500
Sm ×4 at 0.0000 0.6168 0.2500
Co ×4 at 0.0000 0.7487 0.7500
O ×8 at 0.2500 0.7500 0.0000
O ×4 at 0.5000 0.9232 0.2500
O ×4 at 0.0000 0.9065 0.7500
Volume 84.0 Å³ per formula unit, formation energy -2.711 eV/atom

Sr3Co2SmO8
Space group Amm2 (No. 38), 28 atoms in the conventional cell
Cell: a = 5.302 Å, b = 5.303 Å, c = 12.202 Å
Sr ×2 at 0.0000 0.5000 0.8560
Sr ×2 at 0.0000 0.0000 0.6410
Sr ×2 at 0.5000 0.5000 0.6449
Sm ×2 at 0.5000 0.0000 0.8635
Co ×2 at 0.5000 0.0000 0.5030
Co ×2 at 0.0000 0.5000 0.5016
O ×2 at 0.0000 0.5000 0.6567
O ×2 at 0.5000 0.0000 0.6712
O ×2 at 0.5000 0.5000 0.8436
O ×2 at 0.0000 0.0000 0.8402
O ×8 at 0.7428 0.7572 0.9945
Volume 171.5 Å³ per formula unit, formation energy -2.519 eV/atom

Co3SnO8
Space group P6_3mc (No. 186), 24 atoms in the conventional cell
Cell: a = 5.606 Å, c = 9.174 Å
Co ×6 at 0.8326 0.6651 0.7127
Sn ×2 at 0.6667 0.3333 0.9919
O ×6 at 0.8426 0.6851 0.1077
O ×6 at 0.5159 0.4841 0.8271
O ×2 at 0.6667 0.3333 0.6065
O ×2 at 0.0000 0.0000 0.8170
Volume 124.9 Å³ per formula unit, formation energy -1.117 eV/atom

CoSnO3
Space group R-3 (No. 148), 30 atoms in the conventional cell
Cell: a = 5.267 Å, c = 13.995 Å
Co ×6 at 0.6667 0.3333 0.9745
Sn ×6 at 0.0000 0.0000 0.8522
O ×18 at 0.0370 0.6744 0.9148
Volume 56.0 Å³ per formula unit, formation energy -1.671 eV/atom